# Relaxed crystal structures (computed, ±0.05 eV/atom)

### CSeCl3F3
Space group Pbca (No. 61), 128 atoms in the conventional cell
Cell: a = 7.327 Å, b = 19.064 Å, c = 18.102 Å
C ×8 at 0.8401 0.9345 0.9022; neighbours 3 F at 1.31 Å, 1 Se at 2.09 Å
C ×8 at 0.6370 0.7033 0.9160; neighbours 3 F at 1.31 Å, 1 Se at 2.09 Å
Se ×8 at 0.9032 0.4338 0.8416; neighbours 1 C at 2.09 Å, 4 Cl at 2.20–2.64 Å
Se ×8 at 0.9404 0.7434 0.6565; neighbours 1 C at 2.09 Å, 3 Cl at 2.17–2.65 Å
Cl ×8 at 0.9748 0.6608 0.7379; neighbours 1 Se at 2.17 Å
Cl ×8 at 0.5032 0.4731 0.4025; neighbours 1 Se at 2.20 Å
Cl ×8 at 0.7669 0.4944 0.7512; neighbours 1 Se at 2.24 Å
Cl ×8 at 0.8061 0.3169 0.7740; neighbours 2 Se at 2.64 Å
Cl ×8 at 0.2792 0.1906 0.9041; neighbours 1 Se at 2.19 Å
Cl ×8 at 0.0499 0.3538 0.9388; neighbours 1 Se at 2.56 Å
F ×8 at 0.8034 0.5778 0.4718; neighbours 1 C at 1.31 Å
F ×8 at 0.7207 0.2449 0.9166; neighbours 1 C at 1.31 Å
F ×8 at 0.4511 0.8870 0.6239; neighbours 1 C at 1.31 Å
F ×8 at 0.3151 0.1404 0.6059; neighbours 1 C at 1.31 Å
F ×8 at 0.5865 0.0030 0.3958; neighbours 1 C at 1.31 Å
F ×8 at 0.4355 0.1998 0.5179; neighbours 1 C at 1.31 Å
Volume 158.0 Å³ per formula unit, formation energy -0.982 eV/atom

### SiCCl3F3
Space group C2/m (No. 12), 32 atoms in the conventional cell
Cell: a = 11.605 Å, b = 9.225 Å, c = 6.104 Å, β = 92.95 °
Si ×4 at 0.3090 0.5000 0.3195; neighbours 1 C at 1.92 Å, 3 Cl at 2.01 Å
C ×4 at 0.8534 0.5000 0.7574; neighbours 3 F at 1.34 Å, 1 Si at 1.92 Å
Cl ×4 at 0.3291 0.5000 0.6481; neighbours 1 Si at 2.01 Å
Cl ×8 at 0.1246 0.8201 0.8084; neighbours 1 Si at 2.01 Å
F ×8 at 0.0939 0.6171 0.3204; neighbours 1 C at 1.34 Å
F ×4 at 0.8731 0.5000 0.9765; neighbours 1 C at 1.35 Å
Volume 163.2 Å³ per formula unit, formation energy -1.560 eV/atom

### C12TeCl2F10
Space group P2_1/c (No. 14), 100 atoms in the conventional cell
Cell: a = 6.308 Å, b = 12.571 Å, c = 17.942 Å, β = 93.32 °
Te ×4 at 0.7609 0.8882 0.9944; neighbours 2 C at 2.11 Å, 2 Cl at 2.48 Å
C ×4 at 0.0546 0.6202 0.8796; neighbours 1 F at 1.33 Å, 2 C at 1.38 Å
C ×4 at 0.8873 0.7836 0.9161; neighbours 2 C at 1.39 Å, 1 Te at 2.11 Å
C ×4 at 0.0763 0.6610 0.8086; neighbours 1 F at 1.32 Å, 2 C at 1.38 Å
C ×4 at 0.5872 0.3879 0.9256; neighbours 1 F at 1.32 Å, 2 C at 1.38 Å
C ×4 at 0.9619 0.6818 0.9329; neighbours 1 F at 1.33 Å, 2 C at 1.38 Å
C ×4 at 0.5057 0.8139 0.5295; neighbours 1 F at 1.33 Å, 2 C at 1.38 Å
C ×4 at 0.6079 0.7246 0.5598; neighbours 2 C at 1.39 Å, 1 Te at 2.11 Å
C ×4 at 0.6066 0.7092 0.6365; neighbours 1 F at 1.33 Å, 2 C at 1.39 Å
C ×4 at 0.5122 0.7823 0.6820; neighbours 1 F at 1.33 Å, 2 C at 1.39 Å
C ×4 at 0.9116 0.8229 0.8449; neighbours 1 F at 1.33 Å, 2 C at 1.38 Å
C ×4 at 0.5814 0.3730 0.8490; neighbours 1 F at 1.32 Å, 2 C at 1.39 Å
C ×4 at 0.0035 0.7623 0.7910; neighbours 1 F at 1.33 Å, 2 C at 1.38 Å
Cl ×4 at 0.5717 0.4019 0.5872; neighbours 1 Te at 2.49 Å
Cl ×4 at 0.0902 0.6412 0.5738; neighbours 1 Te at 2.48 Å
F ×4 at 0.6965 0.6241 0.6686; neighbours 1 C at 1.33 Å
F ×4 at 0.6656 0.4451 0.8061; neighbours 1 C at 1.32 Å
F ×4 at 0.1668 0.6029 0.7581; neighbours 1 C at 1.32 Å
F ×4 at 0.0205 0.8006 0.7227; neighbours 1 C at 1.33 Å
F ×4 at 0.9453 0.8594 0.5003; neighbours 1 C at 1.33 Å
F ×4 at 0.5123 0.7660 0.7551; neighbours 1 C at 1.33 Å
F ×4 at 0.1239 0.5228 0.8955; neighbours 1 C at 1.33 Å
F ×4 at 0.4972 0.6681 0.9565; neighbours 1 C at 1.33 Å
F ×4 at 0.8478 0.9206 0.8268; neighbours 1 C at 1.33 Å
F ×4 at 0.6811 0.4734 0.9553; neighbours 1 C at 1.32 Å
Volume 355.1 Å³ per formula unit, formation energy -0.714 eV/atom

### K2Fe2H8C4Cl2O13
Space group Fdd2 (No. 43), 248 atoms in the conventional cell
Cell: a = 15.060 Å, b = 23.908 Å, c = 8.436 Å
K ×16 at 0.5242 0.5800 0.8467; neighbours 9 O at 2.72–3.35 Å
Fe ×16 at 0.6801 0.6959 0.4924; neighbours 5 O at 1.80–2.18 Å, 1 Cl at 2.35 Å
H ×16 at 0.9761 0.6979 0.2104; neighbours 1 O at 0.97 Å
H ×16 at 0.9178 0.6964 0.3578; neighbours 1 O at 0.97 Å
H ×16 at 0.6660 0.9803 0.2690; neighbours 1 O at 0.96 Å
H ×16 at 0.6151 0.9903 0.1140; neighbours 1 O at 0.96 Å
C ×16 at 0.5606 0.6381 0.2884; neighbours 2 O at 1.25 Å, 1 C at 1.54 Å
C ×16 at 0.5462 0.6101 0.4502; neighbours 2 O at 1.25 Å, 1 C at 1.54 Å
Cl ×16 at 0.5733 0.7567 0.6010; neighbours 1 Fe at 2.35 Å
O ×8 at 0.7500 0.7500 0.4110; neighbours 2 Fe at 1.80 Å, 2 K at 3.29 Å
O ×16 at 0.5918 0.6282 0.5624; neighbours 1 C at 1.25 Å, 1 Fe at 2.18 Å, 1 K at 2.85 Å
O ×16 at 0.6155 0.6777 0.2839; neighbours 1 C at 1.26 Å, 1 Fe at 2.06 Å, 1 K at 2.87 Å
O ×16 at 0.5171 0.6190 0.1749; neighbours 1 C at 1.25 Å, 1 Fe at 2.11 Å, 1 K at 2.92 Å
O ×16 at 0.9895 0.5716 0.9552; neighbours 1 C at 1.26 Å, 1 Fe at 2.05 Å, 1 K at 3.35 Å
O ×16 at 0.9331 0.6748 0.2650; neighbours 2 H at 0.97 Å, 2 K at 2.74–2.78 Å
O ×16 at 0.6078 0.9882 0.2274; neighbours 2 H at 0.96 Å, 2 K at 2.72–2.76 Å
Volume 379.7 Å³ per formula unit, formation energy -1.384 eV/atom

### FeH12C2N2Cl4
Space group P4_2/ncm (No. 138), 84 atoms in the conventional cell, origin choice 2
Cell: a = 7.112 Å, c = 18.948 Å
Fe ×4 at 0.0000 0.0000 0.0000; neighbours 6 Cl at 2.41–2.53 Å
H ×8 at 0.0650 0.0650 0.4189; neighbours 1 N at 1.03 Å
H ×16 at 0.8447 0.0089 0.3975; neighbours 1 N at 1.03 Å
H ×8 at 0.9335 0.9335 0.2789; neighbours 1 C at 1.08 Å
H ×16 at 0.9925 0.1699 0.3008; neighbours 1 C at 1.09 Å
C ×8 at 0.0227 0.0227 0.3110; neighbours 3 H at 1.08 Å, 1 N at 1.48 Å
N ×8 at 0.9834 0.9834 0.3862; neighbours 3 H at 1.03 Å, 1 C at 1.48 Å
Cl ×8 at 0.0254 0.0254 0.1267; neighbours 1 Fe at 2.41 Å
Cl ×4 at 0.2500 0.7500 0.0000; neighbours 2 Fe at 2.51 Å
Cl ×4 at 0.7500 0.7500 0.0158; neighbours 2 Fe at 2.53 Å
Volume 239.6 Å³ per formula unit, formation energy -0.566 eV/atom
Same arrangement of atoms: MnH12C2N2Cl4

### FeH16C4N2Cl5
Space group P2_1/c (No. 14), 112 atoms in the conventional cell
Cell: a = 9.821 Å, b = 14.436 Å, c = 10.594 Å, β = 113.51 °
Fe ×4 at 0.2377 0.8730 0.8617; neighbours 4 Cl at 2.19 Å
H ×4 at 0.5924 0.7249 0.8115; neighbours 1 N at 1.03 Å
H ×4 at 0.6018 0.7862 0.6797; neighbours 1 N at 1.03 Å
H ×4 at 0.6491 0.1102 0.5410; neighbours 1 N at 1.03 Å
H ×4 at 0.6761 0.9970 0.5440; neighbours 1 N at 1.04 Å
H ×4 at 0.8514 0.8286 0.8155; neighbours 1 C at 1.09 Å
H ×4 at 0.7296 0.8625 0.8955; neighbours 1 C at 1.09 Å
H ×4 at 0.8426 0.7620 0.9539; neighbours 1 C at 1.09 Å
H ×4 at 0.7739 0.6203 0.8083; neighbours 1 C at 1.09 Å
H ×4 at 0.6266 0.6278 0.6424; neighbours 1 C at 1.09 Å
H ×4 at 0.7962 0.6880 0.6764; neighbours 1 C at 1.09 Å
H ×4 at 0.7898 0.1220 0.7838; neighbours 1 C at 1.09 Å
H ×4 at 0.6390 0.0428 0.7409; neighbours 1 C at 1.09 Å
H ×4 at 0.8241 0.0011 0.7868; neighbours 1 C at 1.09 Å
H ×4 at 0.9356 0.0127 0.6166; neighbours 1 C at 1.09 Å
H ×4 at 0.8402 0.0784 0.4629; neighbours 1 C at 1.08 Å
H ×4 at 0.9178 0.1353 0.6248; neighbours 1 C at 1.09 Å
C ×4 at 0.7800 0.8044 0.8649; neighbours 3 H at 1.09 Å, 1 N at 1.48 Å
C ×4 at 0.7187 0.6646 0.7195; neighbours 3 H at 1.09 Å, 1 N at 1.48 Å
C ×4 at 0.7457 0.0559 0.7361; neighbours 3 H at 1.09 Å, 1 N at 1.48 Å
C ×4 at 0.8649 0.0722 0.5719; neighbours 3 H at 1.08 Å, 1 N at 1.48 Å
N ×4 at 0.6608 0.7469 0.7653; neighbours 2 H at 1.03 Å, 2 C at 1.48 Å
N ×4 at 0.7244 0.0590 0.5897; neighbours 2 H at 1.03 Å, 2 C at 1.48 Å
Cl ×4 at 0.1425 0.9970 0.9147; neighbours 1 Fe at 2.19 Å
Cl ×4 at 0.3192 0.7804 0.0405; neighbours 1 Fe at 2.19 Å
Cl ×4 at 0.0562 0.8023 0.6934; neighbours 1 Fe at 2.21 Å
Cl ×4 at 0.4161 0.9125 0.7956; neighbours 1 Fe at 2.21 Å
Cl ×4 at 0.6018 0.8610 0.4953
Volume 344.4 Å³ per formula unit, formation energy -0.476 eV/atom

### FeH12C4NCl4
Space group Pma2 (No. 28), 44 atoms in the conventional cell
Cell: a = 13.904 Å, b = 6.335 Å, c = 6.237 Å
Fe ×2 at 0.2500 0.5678 0.0559; neighbours 4 Cl at 2.19–2.21 Å
H ×4 at 0.0312 0.7736 0.2284; neighbours 1 C at 1.09 Å
H ×4 at 0.8957 0.9299 0.7006; neighbours 1 C at 1.09 Å
H ×4 at 0.0516 0.3103 0.4304; neighbours 1 C at 1.09 Å
H ×4 at 0.6414 0.1144 0.5005; neighbours 1 C at 1.09 Å
H ×4 at 0.4402 0.8053 0.7050; neighbours 1 C at 1.09 Å
H ×4 at 0.9104 0.8691 0.2289; neighbours 1 C at 1.08 Å
C ×4 at 0.4174 0.9357 0.6037; neighbours 3 H at 1.09 Å, 1 N at 1.49 Å
C ×4 at 0.0295 0.1803 0.3277; neighbours 3 H at 1.08 Å, 1 N at 1.49 Å
N ×2 at 0.0000 0.0000 0.4660; neighbours 4 C at 1.49 Å
Cl ×2 at 0.7500 0.5171 0.3964; neighbours 1 Fe at 2.19 Å
Cl ×4 at 0.8803 0.5547 0.9022; neighbours 1 Fe at 2.19 Å
Cl ×2 at 0.7500 0.0833 0.0403; neighbours 1 Fe at 2.21 Å
Volume 274.7 Å³ per formula unit, formation energy -0.435 eV/atom

### FeH12C2N2Cl4
Space group Pccn (No. 56), 84 atoms in the conventional cell
Cell: a = 7.113 Å, b = 7.121 Å, c = 18.948 Å
Fe ×4 at 0.0000 0.5000 0.5000; neighbours 6 Cl at 2.41–2.53 Å
H ×8 at 0.9377 0.4322 0.9188; neighbours 1 N at 1.03 Å
H ×8 at 0.1564 0.4945 0.8974; neighbours 1 N at 1.03 Å
H ×8 at 0.9879 0.6540 0.8984; neighbours 1 N at 1.03 Å
H ×8 at 0.8300 0.5041 0.8011; neighbours 1 C at 1.09 Å
H ×8 at 0.0642 0.5715 0.7793; neighbours 1 C at 1.08 Å
H ×8 at 0.0130 0.3329 0.8002; neighbours 1 C at 1.09 Å
C ×8 at 0.9782 0.4785 0.8111; neighbours 3 H at 1.08 Å, 1 N at 1.48 Å
N ×8 at 0.0169 0.5166 0.8864; neighbours 3 H at 1.03 Å, 1 C at 1.48 Å
Cl ×8 at 0.9738 0.4747 0.6266; neighbours 1 Fe at 2.41 Å
Cl ×4 at 0.2500 0.2500 0.5003; neighbours 2 Fe at 2.52 Å
Cl ×4 at 0.2500 0.7500 0.5161; neighbours 2 Fe at 2.53 Å
Volume 239.9 Å³ per formula unit, formation energy -0.566 eV/atom

# Mixtures of solids and their lowest-energy products at 0 K

CCl4 + HfCl4: no products of lower energy found
HCl + SbCl5: no products of lower energy found
CaSe + MnSe: no products of lower energy found
IrSe2 + Ho2Se3: no products of lower energy found
BaCl2 + 2 K ⟶ Ba + 2 KCl   -2 ± 2 kcal/mol
RuS2 + SiS2: no products of lower energy found
AlN + P3N5: no products of lower energy found
ScI3 + PI3: no products of lower energy found